Bond lengths by coordination number (calculated, machine-learned potential)

bond,neighbours,"average length, median (Å)","average length, middle 80% (Å)",crystals,example
H–F,1,0.97,0.94–1.01,106,HSbSF10

---

Polymorphs of NaHF2 (±3 kJ/mol)

1) R-3m, 46.1 Å³ per formula unit, energy above the lowest 0.0 kJ/mol
   Na: 6 F at 2.28 Å
   F: 3 Na at 2.28 Å

2) C2, 43.2 Å³ per formula unit, energy above the lowest 26.5 kJ/mol
   Na: 6 F at 2.26–2.44 Å
   F: 3 Na at 2.26–2.44 Å

---

Bond lengths by coordination number

| bond | neighbours | average length, median (Å) | average length, middle 80% (Å) | crystals | example |
| --- | --- | --- | --- | --- | --- |
| H(I)–F | 1 | 0.97 | 0.93–1.00 | 17 | Rb4LiZr3H2F19 |

---

Lowest-energy products of mixtures of solids, 0 K

6 HF + 2 In ⟶ 3 H2 + 2 InF3   -54 ± 17 kcal/mol
AuF3 + CrF3: no products of lower energy found

---

2 HF + Mn ⟶ H2 + MnF2
Formation energies (eV): HF -3.273; Mn 0.000; H2 0.000; MnF2 -8.967.
ΔE = 1×(0.000) + 1×(-8.967) − 2×(-3.273) − 1×(0.000) ≈ -2.42 ± 0.3 eV

RbI + IrI3: no products of lower energy found

Y2O3 + Cs2O ⟶ 2 CsYO2
Formation energies (eV): Y2O3 -19.940; Cs2O -3.516; CsYO2 -12.054.
ΔE = 2×(-12.054) − 1×(-19.940) − 1×(-3.516) ≈ -0.65 ± 0.13 eV

GeF4 + UF6: no products of lower energy found

---

HF + PbF2: no products of lower energy found
PtCl2 + ScCl3: no products of lower energy found

---

HF + Rh: no products of lower energy found

La2Te3 + 7 In2Te3 -> 2 In7Te10 + 2 LaTe2
Formation energies (kcal/mol): La2Te3 -210.9; In2Te3 -45.4; In7Te10 -158.7; LaTe2 -111.0.
ΔE = 2×(-158.7) + 2×(-111.0) − 1×(-210.9) − 7×(-45.4) ≈ -11 ± 30 kcal/mol

MnCl2 + LuCl3: no products of lower energy found

CrI3 + SbI3: no products of lower energy found

Pm2Se3 + Tb -> 2 PmSe + TbSe
Formation energies (kcal/mol): Pm2Se3 -257.67; Tb 0.00; PmSe -100.65; TbSe -94.82.
ΔE = 2×(-100.65) + 1×(-94.82) − 1×(-257.67) − 1×(0.00) ≈ -38 ± 5 kcal/mol

3 CuS + 2 Sm -> 3 Cu + Sm2S3
Formation energies (kcal/mol): CuS -13; Sm 0; Cu 0; Sm2S3 -275.
ΔE = 3×(0) + 1×(-275) − 3×(-13) − 2×(0) = -236 ± 6 kcal/mol

TbN + Pr: no products of lower energy found

PbCl2 + BCl3: no products of lower energy found

3 CoF2 + 2 Pu -> 3 Co + 2 PuF3
Formation energies (kcal/mol): CoF2 -160.9; Pu 0.0; Co 0.0; PuF3 -379.2.
ΔE = 3×(0.0) + 2×(-379.2) − 3×(-160.9) − 2×(0.0) ≈ -276 ± 5 kcal/mol

MoCl4 + W -> MoCl2 + WCl2
Formation energies (kcal/mol): MoCl4 -110.6; W 0.0; MoCl2 -74.1; WCl2 -58.2.
ΔE = 1×(-74.1) + 1×(-58.2) − 1×(-110.6) − 1×(0.0) ≈ -22 ± 3 kcal/mol

---

4 HF + Zr ⟶ 2 H2 + ZrF4   -6.80 ± 0.5 eV
PuSe2 + TiSe2: no products of lower energy found
LiI + Nd: no products of lower energy found